Lowest-energy products of mixtures of solids, 0 K (calculated)

MoCl6 + CdCl2: no products of lower energy found

Hg2Br2 + CrBr3: no products of lower energy found

KI + Pd: no products of lower energy found
3 Np2O5 + 10 Al → 2 NpAl2 + Al2O3 + 4 NpAlO3   -497 ± 14 kcal/mol
15 HoCl3 + 4 Er → 4 ErCl3 + 3 Ho5Cl11   -132 ± 18 kcal/mol
Yb2S3 + MoS2: no products of lower energy found
BiCl3 + 3 Na → Bi + 3 NaCl   -203 ± 3 kcal/mol
Yb2O3 + 4 MoO3 → Yb2Mo4O15   -35 ± 8 kcal/mol

2 EuCl3 + Fe = 2 EuCl2 + FeCl2
Formation energies (kcal/mol): EuCl3 -222; Fe 0; EuCl2 -197; FeCl2 -83.
ΔE = 2×(-197) + 1×(-83) − 2×(-222) − 1×(0) = -33 ± 4 kcal/mol

OsCl4 + BiCl3: no products of lower energy found

Hf3N4 + DyN: no products of lower energy found
2 GdBr3 + 3 Ca = 2 Gd + 3 CaBr2   -394 ± 20 kJ/mol
Er2Se3 + BaSe = BaEr2Se4   -57 ± 20 kJ/mol
LuCl3 + OsCl4: no products of lower energy found
Na2S + Ac2S3: no products of lower energy found
AgBr + TaBr5: no products of lower energy found
3 GeF2 + 2 In = 3 Ge + 2 InF3   -242 ± 20 kJ/mol
IrS2 + Mo = Ir + MoS2   -145 ± 13 kJ/mol
NiBr2 + Bi: no products of lower energy found
SrTe + OsTe2: no products of lower energy found